## Crystal structure (calculated, ±3 kJ/mol per atom)

Li4Co2MnO7
Space group Cm (No. 8), 56 atoms in the conventional cell
Cell: a = 32.511 Å, b = 2.809 Å, c = 4.977 Å, β = 92.59 °
Li ×2 at 0.4977 0.0000 0.5034; neighbours 6 O at 1.95–2.18 Å
Li ×2 at 0.0702 0.0000 0.3729; neighbours 6 O at 2.01–2.09 Å
Li ×2 at 0.1433 0.5000 0.2158; neighbours 6 O at 2.06–2.18 Å
Li ×2 at 0.2167 0.0000 0.0631; neighbours 6 O at 2.00–2.10 Å
Li ×2 at 0.2872 0.5000 0.9136; neighbours 6 O at 2.05–2.14 Å
Li ×2 at 0.4265 0.5000 0.6397; neighbours 6 O at 2.09–2.19 Å
Li ×2 at 0.3579 0.0000 0.7846; neighbours 6 O at 1.98–2.14 Å
Li ×2 at 0.4276 0.0000 0.1508; neighbours 6 O at 1.99–2.07 Å
Mn ×2 at 0.4975 0.5000 0.0150; neighbours 6 O at 1.77–2.02 Å, 2 Mn at 2.81 Å
Mn ×2 at 0.1434 0.0000 0.7167; neighbours 6 O at 1.93–2.12 Å, 2 Mn at 2.81 Å
Co ×2 at 0.0712 0.5000 0.8773; neighbours 6 O at 1.90–1.95 Å
Co ×2 at 0.2155 0.5000 0.5520; neighbours 6 O at 1.90–1.96 Å
Co ×2 at 0.2862 0.0000 0.4182; neighbours 6 O at 1.90–1.92 Å
Co ×2 at 0.3580 0.5000 0.2764; neighbours 6 O at 1.78–1.97 Å
O ×2 at 0.4679 0.0000 0.8419; neighbours 2 Mn at 1.89 Å, 4 Li at 1.98–2.16 Å
O ×2 at 0.0384 0.0000 0.7214; neighbours 2 Co at 1.91 Å, 1 Mn at 2.02 Å, 3 Li at 2.06–2.18 Å
O ×2 at 0.1078 0.5000 0.5772; neighbours 2 Mn at 1.93 Å, 1 Co at 1.95 Å, 3 Li at 2.09–2.18 Å
O ×2 at 0.1828 0.0000 0.3892; neighbours 2 Co at 1.92 Å, 3 Li at 2.00–2.06 Å, 1 Mn at 2.12 Å
O ×2 at 0.2523 0.5000 0.2672; neighbours 3 Co at 1.90–1.92 Å, 3 Li at 2.06–2.14 Å
O ×2 at 0.3886 0.5000 0.9880; neighbours 1 Co at 1.78 Å, 5 Li at 1.98–2.17 Å
O ×2 at 0.3227 0.0000 0.1316; neighbours 3 Co at 1.90–1.93 Å, 3 Li at 2.09–2.12 Å
O ×2 at 0.0339 0.5000 0.1597; neighbours 1 Co at 1.90 Å, 2 Mn at 1.95 Å, 3 Li at 2.09–2.12 Å
O ×2 at 0.1038 0.0000 0.0429; neighbours 2 Co at 1.92 Å, 3 Li at 2.01–2.06 Å, 1 Mn at 2.12 Å
O ×2 at 0.1791 0.5000 0.8553; neighbours 2 Mn at 1.93 Å, 1 Co at 1.96 Å, 3 Li at 2.10–2.18 Å
O ×2 at 0.2489 0.0000 0.7068; neighbours 3 Co at 1.92 Å, 3 Li at 2.10–2.11 Å
O ×2 at 0.3191 0.5000 0.5684; neighbours 3 Co at 1.90–1.97 Å, 3 Li at 2.05–2.14 Å
O ×2 at 0.4680 0.5000 0.3051; neighbours 1 Mn at 1.77 Å, 5 Li at 1.95–2.19 Å
O ×2 at 0.3880 0.0000 0.4457; neighbours 2 Co at 1.89 Å, 4 Li at 1.99–2.09 Å
Volume 113.5 Å³ per formula unit, formation energy -2542 kJ/mol